## Relaxed crystal structure (calculated, machine-learned potential, ±3 kJ/mol per atom)

### Mo3WTe6S2
Space group P3m1 (No. 156), 12 atoms in the conventional cell
Cell: a = 3.408 Å, c = 36.019 Å
Te ×1 at 0.6667 0.3333 0.3404; neighbours 3 Mo at 2.70 Å
Te ×1 at 0.6667 0.3333 0.7021; neighbours 3 Mo at 2.69 Å
Te ×1 at 0.0000 0.0000 0.0416; neighbours 3 Mo at 2.69 Å
Te ×1 at 0.0000 0.0000 0.1439; neighbours 3 Mo at 2.70 Å
Te ×1 at 0.6667 0.3333 0.2380; neighbours 3 Mo at 2.70 Å
Te ×1 at 0.6667 0.3333 0.5998; neighbours 3 Mo at 2.70 Å
Mo ×1 at 0.6667 0.3333 0.0926; neighbours 6 Te at 2.69 Å, 6 Mo at 3.41 Å
Mo ×1 at 0.0000 0.0000 0.2892; neighbours 6 Te at 2.70 Å, 6 Mo at 3.41 Å
Mo ×1 at 0.0000 0.0000 0.6510; neighbours 6 Te at 2.69 Å, 6 Mo at 3.41 Å
W ×1 at 0.6667 0.3333 0.4700; neighbours 6 S at 2.47 Å
S ×1 at 0.0000 0.0000 0.4287; neighbours 3 W at 2.47 Å
S ×1 at 0.0000 0.0000 0.5114; neighbours 3 W at 2.47 Å
Volume 362.3 Å³ per formula unit, formation energy -455 kJ/mol